## Crystal structures of CoF3 (calculated, ±0.6 kcal/mol)

A) I4/mcm, 54.2 Å³ per formula unit, energy above the lowest 2.7 kcal/mol; a = 5.348 Å, c = 15.171 Å
   Co (0.000, 0.500, 0.875): 6 F at 1.85–1.93 Å
   F (0.745, 0.245, 0.375): 2 Co at 1.85–1.93 Å
   F (0.500, 0.000, 0.750): 2 Co at 1.90 Å
   F (0.500, 0.000, 0.500): 2 Co at 1.90 Å

B) R-3c, 46.4 Å³ per formula unit, energy above the lowest 0.0 kcal/mol; a = 4.933 Å, c = 13.230 Å
   Co (0.667, 0.333, 0.333): 6 F at 1.90 Å
   F (0.000, 0.378, 0.250): 2 Co at 1.90 Å

C) P3_221, 54.2 Å³ per formula unit, energy above the lowest 2.6 kcal/mol; a = 5.357 Å, c = 6.537 Å
   Co (0.000, 0.665, 0.333): 6 F at 1.83–1.95 Å
   F (0.496, 0.190, 0.823): 2 Co at 1.83–1.95 Å
   F (0.000, 0.185, 0.833): 2 Co at 1.90 Å

D) P3_121, 54.1 Å³ per formula unit, energy above the lowest 2.6 kcal/mol; a = 5.355 Å, c = 6.540 Å
   Co (0.000, 0.665, 0.167): 6 F at 1.83–1.95 Å
   F (0.305, 0.809, 0.989): 2 Co at 1.83–1.95 Å
   F (0.000, 0.185, 0.667): 2 Co at 1.90 Å

E) P4/mbm, 54.2 Å³ per formula unit, energy above the lowest 2.8 kcal/mol; a = 5.347 Å, c = 3.788 Å
   Co (0.000, 0.500, 0.000): 6 F at 1.86–1.92 Å
   F (0.000, 0.500, 0.500): 2 Co at 1.89 Å
   F (0.746, 0.754, 0.000): 2 Co at 1.86–1.92 Å

F) I4/mcm, 51.5 Å³ per formula unit, energy above the lowest 1.8 kcal/mol; a = 5.222 Å, c = 15.113 Å
   Co (0.500, 0.500, 0.875): 6 F at 1.89 Å
   F (0.808, 0.692, 0.875): 2 Co at 1.90 Å
   F (0.000, 0.000, 0.750): 2 Co at 1.89 Å
   F (0.000, 0.000, 0.500): 2 Co at 1.89 Å